Relaxed crystal structures (calculated, from a machine-learned potential, ±0.05 eV/atom)

### Ta3Sn
Space group Pm-3n (No. 223), 8 atoms in the conventional cell
Cell: a = 5.268 Å
Ta ×6 at 0.7500 0.5000 0.0000; neighbours 10 Ta at 2.63–3.23 Å, 4 Sn at 2.94 Å
Sn ×2 at 0.5000 0.5000 0.5000; neighbours 12 Ta at 2.94 Å
Volume 73.1 Å³ per formula unit, formation energy -0.164 eV/atom
Same arrangement of atoms: Ti3Au, V3Al, Ti3Pd, Nb3Sb

---

### CaH2B2O8
Space group C2/c (No. 15), 52 atoms in the conventional cell
Cell: a = 11.695 Å, b = 4.999 Å, c = 9.000 Å, β = 115.18 °
Ca ×4 at 0.5000 0.4215 0.7500; neighbours 10 O at 2.34–2.98 Å
B ×8 at 0.8856 0.6218 0.9691; neighbours 4 O at 1.43–1.49 Å
H ×8 at 0.7916 0.5709 0.7257; neighbours 1 O at 0.97 Å
O ×8 at 0.6865 0.7852 0.9412; neighbours 1 O at 1.45 Å, 1 B at 1.47 Å, 1 Ca at 2.80 Å
O ×8 at 0.1020 0.6737 0.0098; neighbours 1 O at 1.46 Å, 1 B at 1.49 Å, 1 Ca at 2.46 Å
O ×8 at 0.8432 0.7050 0.8026; neighbours 1 H at 0.97 Å, 1 B at 1.43 Å, 1 Ca at 2.34 Å
O ×8 at 0.4909 0.7525 0.9290; neighbours 1 O at 1.46 Å, 1 B at 1.48 Å, 2 Ca at 2.34–2.98 Å
Volume 119.0 Å³ per formula unit, formation energy -1.725 eV/atom

---

### LiSr2CN2Br3
Space group Fd-3m (No. 227), 144 atoms in the conventional cell, origin choice 2
Cell: a = 14.490 Å
Sr ×32 at 0.2777 0.9723 0.4723; neighbours 3 N at 2.55 Å, 6 Br at 3.19–3.60 Å
Li ×16 at 0.0000 0.5000 0.0000; neighbours 6 Br at 2.76 Å
C ×16 at 0.5000 0.7500 0.2500; neighbours 2 N at 1.23 Å
Br ×48 at 0.3212 0.6250 0.1250; neighbours 2 Li at 2.76 Å, 4 Sr at 3.19–3.60 Å
N ×32 at 0.4512 0.7988 0.2988; neighbours 1 C at 1.23 Å, 3 Sr at 2.55 Å
Volume 190.2 Å³ per formula unit, formation energy -1.654 eV/atom

---

### Zr3Al3C5
Space group P6_3/mmc (No. 194), 22 atoms in the conventional cell
Cell: a = 3.297 Å, c = 29.288 Å
Zr ×2 at 0.0000 0.0000 0.5000; neighbours 6 C at 2.36 Å, 12 Zr at 3.25–3.30 Å
Zr ×4 at 0.3333 0.6667 0.5898; neighbours 6 C at 2.27–2.56 Å, 1 Al at 2.59 Å, 9 Zr at 3.25–3.30 Å
Al ×4 at 0.3333 0.6667 0.8218; neighbours 4 C at 2.10 Å, 1 Zr at 2.59 Å, 3 Al at 2.84 Å
Al ×2 at 0.3333 0.6667 0.2500; neighbours 3 C at 1.90 Å, 6 Al at 2.84 Å
C ×4 at 0.0000 0.0000 0.8517; neighbours 3 Al at 2.10 Å, 3 Zr at 2.56 Å
C ×4 at 0.6667 0.3333 0.9525; neighbours 6 Zr at 2.27–2.36 Å
C ×2 at 0.6667 0.3333 0.2500; neighbours 5 Al at 1.90–2.10 Å
Volume 137.9 Å³ per formula unit, formation energy -0.479 eV/atom

---

### Hf3Ni20B6
Space group Fm-3m (No. 225), 116 atoms in the conventional cell
Cell: a = 10.619 Å
Hf ×4 at 0.5000 0.5000 0.5000; neighbours 12 Ni at 2.59 Å, 6 B at 2.83 Å
Hf ×8 at 0.7500 0.7500 0.2500; neighbours 16 Ni at 2.50–2.90 Å
Ni ×32 at 0.8860 0.8860 0.1140; neighbours 3 B at 2.13 Å, 9 Ni at 2.42–2.65 Å, 1 Hf at 2.50 Å
Ni ×48 at 0.1723 0.6723 0.0000; neighbours 2 B at 2.09 Å, 9 Ni at 2.33–2.65 Å, 3 Hf at 2.59–2.90 Å
B ×24 at 0.0000 0.5000 0.7333; neighbours 8 Ni at 2.09–2.13 Å, 1 Hf at 2.83 Å
Volume 299.4 Å³ per formula unit, formation energy -0.451 eV/atom
Same arrangement of atoms: Ti3Co20B6, Pr3Pd20P6, Sm3Pd20P6, Mn3Pd20P6

---

### CoH18BN6Cl2F4
Space group P2_1/c (No. 14), 128 atoms in the conventional cell
Cell: a = 13.487 Å, b = 7.371 Å, c = 11.858 Å, β = 109.94 °
Co ×2 at 0.5000 0.0000 0.5000; neighbours 6 N at 1.95–1.97 Å
Co ×2 at 0.0000 0.0000 0.0000; neighbours 6 N at 1.95 Å
B ×4 at 0.2975 0.0463 0.7712; neighbours 4 F at 1.38–1.42 Å
H ×4 at 0.4970 0.3115 0.5911; neighbours 1 N at 1.02 Å
H ×4 at 0.3891 0.2804 0.4778; neighbours 1 N at 1.02 Å
H ×4 at 0.4007 0.1872 0.6042; neighbours 1 N at 1.02 Å
H ×4 at 0.5206 0.7470 0.6485; neighbours 1 N at 1.02 Å
H ×4 at 0.5616 0.9378 0.7232; neighbours 1 N at 1.03 Å
H ×4 at 0.4351 0.8896 0.6626; neighbours 1 N at 1.02 Å
H ×4 at 0.7024 0.0078 0.5737; neighbours 1 N at 1.02 Å
H ×4 at 0.6563 0.2105 0.5357; neighbours 1 N at 1.02 Å
H ×4 at 0.6606 0.1239 0.6648; neighbours 1 N at 1.02 Å
H ×4 at 0.8648 0.7499 0.9158; neighbours 1 N at 1.02 Å
H ×4 at 0.8908 0.8503 0.8057; neighbours 1 N at 1.02 Å
H ×4 at 0.9737 0.7026 0.8898; neighbours 1 N at 1.03 Å
H ×4 at 0.9424 0.3067 0.9061; neighbours 1 N at 1.02 Å
H ×4 at 0.9022 0.1491 0.8048; neighbours 1 N at 1.02 Å
H ×4 at 0.8360 0.1869 0.8946; neighbours 1 N at 1.02 Å
H ×4 at 0.1704 0.9770 0.9553; neighbours 1 N at 1.02 Å
H ×4 at 0.0698 0.9633 0.8288; neighbours 1 N at 1.02 Å
H ×4 at 0.1055 0.1593 0.8930; neighbours 1 N at 1.02 Å
N ×4 at 0.4422 0.2164 0.5490; neighbours 3 H at 1.02 Å, 1 Co at 1.95 Å
N ×4 at 0.5056 0.8822 0.6494; neighbours 3 H at 1.02 Å, 1 Co at 1.95 Å
N ×4 at 0.6440 0.0941 0.5761; neighbours 3 H at 1.02 Å, 1 Co at 1.97 Å
N ×4 at 0.9238 0.8063 0.8921; neighbours 3 H at 1.02 Å, 1 Co at 1.96 Å
N ×4 at 0.9108 0.1797 0.8916; neighbours 3 H at 1.02 Å, 1 Co at 1.95 Å
N ×4 at 0.0965 0.0255 0.9103; neighbours 3 H at 1.02 Å, 1 Co at 1.95 Å
Cl ×4 at 0.9119 0.9880 0.6284
Cl ×4 at 0.6728 0.0814 0.8824
F ×4 at 0.4036 0.0009 0.8372; neighbours 1 B at 1.42 Å
F ×4 at 0.2738 0.2070 0.8192; neighbours 1 B at 1.40 Å
F ×4 at 0.2318 0.9084 0.7799; neighbours 1 B at 1.38 Å
F ×4 at 0.2899 0.0748 0.6521; neighbours 1 B at 1.40 Å
Volume 277.0 Å³ per formula unit, formation energy -0.938 eV/atom